Polymorphs of SrCeN2 (computed, ±0.6 kcal/mol)

A) Cc, 68.1 Å³ per formula unit, energy above the lowest 4.7 kcal/mol; a = 7.321 Å, b = 10.162 Å, c = 5.117 Å, β = 134.3 °
   Sr (0.617, 0.376, 0.991): 6 N at 2.58–2.83 Å
   Ce (0.108, 0.625, 0.483): 6 N at 2.26–2.90 Å
   N (0.659, 0.653, 0.033): 3 Ce at 2.28–2.90 Å, 3 Sr at 2.58–2.82 Å
   N (0.123, 0.403, 0.491): 3 Ce at 2.26–2.61 Å, 3 Sr at 2.60–2.83 Å

B) R-3m, 67.3 Å³ per formula unit, energy above the lowest 0.0 kcal/mol; a = 3.612 Å, c = 17.875 Å
   Sr (0.333, 0.667, 0.667): 6 N at 2.72 Å
   Ce (0.000, 0.000, 0.500): 6 N at 2.42 Å
   N (0.333, 0.667, 0.431): 3 Ce at 2.42 Å, 3 Sr at 2.72 Å

C) Ima2, 68.1 Å³ per formula unit, energy above the lowest 4.7 kcal/mol; a = 5.115 Å, b = 10.162 Å, c = 5.241 Å
   Sr (0.250, 0.124, 0.615): 6 N at 2.58–2.83 Å
   Ce (0.750, 0.375, 0.606): 6 N at 2.26–2.91 Å
   N (0.750, 0.347, 0.158): 3 Ce at 2.28–2.91 Å, 3 Sr at 2.58–2.82 Å
   N (0.250, 0.097, 0.122): 3 Ce at 2.26–2.57 Å, 3 Sr at 2.60–2.83 Å

D) Cm, 70.2 Å³ per formula unit, energy above the lowest 13.0 kcal/mol; a = 5.111 Å, b = 5.038 Å, c = 5.457 Å, β = 90.3 °
   Sr (0.006, 0.000, 0.022): 6 N at 2.58–2.82 Å
   Ce (0.516, 0.000, 0.551): 6 N at 2.03–3.43 Å
   N (0.974, 0.000, 0.505): 4 Ce at 2.35–2.78 Å, 2 Sr at 2.64–2.82 Å
   N (0.504, 0.000, 0.923): 2 Ce at 2.03–3.43 Å, 4 Sr at 2.58–2.62 Å

E) I4_1/amd, 67.7 Å³ per formula unit, energy above the lowest 4.8 kcal/mol; a = 5.161 Å, c = 10.169 Å; origin choice 2
   Sr (0.000, 0.250, 0.875): 6 N at 2.60–2.84 Å
   Ce (0.500, 0.250, 0.125): 6 N at 2.25–2.60 Å
   N (0.500, 0.750, 0.096): 3 Ce at 2.25–2.60 Å, 3 Sr at 2.60–2.84 Å

* * *

Lowest-energy products of mixtures of solids, 0 K

5 Ce2Te3 + 4 Ag2Te → 8 Ag + Ce10Te19
Formation energies (kJ/mol): Ce2Te3 -851.84; Ag2Te -32.95; Ag 0.00; Ce10Te19 -4472.22.
ΔE = 8×(0.00) + 1×(-4472.22) − 5×(-851.84) − 4×(-32.95) ≈ -81 ± 140 kJ/mol

AgCl + Ru: no products of lower energy found

3 MoO2 + 2 CoO → Co2Mo3O8
Formation energies (kJ/mol): MoO2 -588.0; CoO -232.4; Co2Mo3O8 -2304.7.
ΔE = 1×(-2304.7) − 3×(-588.0) − 2×(-232.4) ≈ -76 ± 20 kJ/mol

3 SnSe + PtSe2 → 2 SnSe2 + SnPtSe
Formation energies (kJ/mol): SnSe -95.6; PtSe2 -113.5; SnSe2 -125.4; SnPtSe -182.5.
ΔE = 2×(-125.4) + 1×(-182.5) − 3×(-95.6) − 1×(-113.5) ≈ -33 ± 30 kJ/mol

BeS + Eu → Be + EuS
Formation energies (kJ/mol): BeS -258; Eu 0; Be 0; EuS -478.
ΔE = 1×(0) + 1×(-478) − 1×(-258) − 1×(0) = -220 ± 10 kJ/mol

LaF3 + AsF5: no products of lower energy found

PmN + Nd: no products of lower energy found

LaBr3 + AgBr: no products of lower energy found

* * *

Polymorphs of Ce2Te3 (±0.8 kcal/mol)

1) Pnma, 162.3 Å³ per formula unit, relative energy 0.0 kcal/mol
   Ce: 7 Te at 3.18–3.25 Å, 10 Ce at 4.34–5.05 Å
   Ce: 8 Te at 3.24–3.69 Å, 8 Ce at 4.34–5.05 Å
   Te: 5 Ce at 3.18–3.29 Å
   Te: 5 Ce at 3.18–3.24 Å
   Te: 5 Ce at 3.18–3.69 Å

2) I-42d, 159.8 Å³ per formula unit, relative energy 1.4 kcal/mol
   Ce: 8 Te at 3.17–3.43 Å, 7 Ce at 4.35–4.53 Å
   Ce: 8 Te at 3.18–3.37 Å, 8 Ce at 4.37–4.53 Å
   Ce: 8 Te at 3.19–3.41 Å, 6 Ce at 4.35–4.48 Å
   Te: 6 Ce at 3.20–3.43 Å
   Te: 5 Ce at 3.17–3.37 Å
   Te: 5 Ce at 3.17–3.36 Å

* * *

Lowest-energy products of mixtures of solids, 0 K

Ce2Te3 + Hf: no products of lower energy found
CeS2 + Sb2S3: no products of lower energy found
Na2O + CO2 -> Na2CO3   -3.09 ± 0.1 eV

* * *

Ce2Te3 + Ti: no products of lower energy found
2 NiCl2 + Zr = 2 Ni + ZrCl4   -3.77 ± 0.14 eV
Er2S3 + Ag: no products of lower energy found
WBr6 + 3 Ni = W + 3 NiBr2   -3.31 ± 0.2 eV
TaBr5 + Bi: no products of lower energy found
Pm2Se3 + 2 Hf = Hf2Se + 2 PmSe   -0.57 ± 0.3 eV
GaI3 + BI3: no products of lower energy found
CdBr2 + HoBr3: no products of lower energy found
ErN + 2 Zr = Er + Zr2N   -0.09 ± 0.3 eV
3 PbTe + 2 Tm = 3 Pb + Tm2Te3   -6.01 ± 0.3 eV

* * *

Ce2Te3 + K2Te: no products of lower energy found

3 HfBr4 + 4 Ho ⟶ 3 Hf + 4 HoBr3
Formation energies (kJ/mol): HfBr4 -708.67; Ho 0.00; Hf 0.00; HoBr3 -786.14.
ΔE = 3×(0.00) + 4×(-786.14) − 3×(-708.67) − 4×(0.00) ≈ -1019 ± 40 kJ/mol

CsI + Zr: no products of lower energy found

InI3 + SnI4: no products of lower energy found

Lu2Te3 + K2Te: no products of lower energy found

3 GeF4 + 4 Er ⟶ 3 Ge + 4 ErF3
Formation energies (kJ/mol): GeF4 -1236; Er 0; Ge 0; ErF3 -1707.
ΔE = 3×(0) + 4×(-1707) − 3×(-1236) − 4×(0) = -3120 ± 40 kJ/mol

MgO + Zn: no products of lower energy found

4 Bi2Te3 + 3 Os ⟶ 2 Bi4Te3 + 3 OsTe2
Formation energies (kJ/mol): Bi2Te3 -83.1; Os 0.0; Bi4Te3 -95.8; OsTe2 -49.5.
ΔE = 2×(-95.8) + 3×(-49.5) − 4×(-83.1) − 3×(0.0) ≈ -8 ± 90 kJ/mol